Crystal structure (calculated, machine-learned potential, ±5 kJ/mol per atom)

### HoNi4Al
Space group Cmmm (No. 65), 12 atoms in the conventional cell
Cell: a = 4.970 Å, b = 8.371 Å, c = 4.009 Å
Ho ×2 at 0.0000 0.0000 0.0000; neighbours 14 Ni at 2.77–3.15 Å, 4 Al at 3.19 Å, 2 Ho at 4.01 Å
Al ×2 at 0.5000 0.0000 0.5000; neighbours 8 Ni at 2.43–2.45 Å, 4 Ho at 3.19 Å
Ni ×4 at 0.5000 0.8314 0.0000; neighbours 2 Al at 2.45 Å, 7 Ni at 2.45–2.83 Å, 3 Ho at 2.77–2.86 Å
Ni ×4 at 0.7500 0.2500 0.5000; neighbours 2 Al at 2.43 Å, 6 Ni at 2.45–2.49 Å, 4 Ho at 3.15 Å
Volume 83.4 Å³ per formula unit, formation energy −298 kJ/mol